Crystal structures (computed, from a machine-learned potential, ±0.05 eV per atom)

### LiH12TeN4
Space group P-1 (No. 2), 36 atoms in the conventional cell
Cell: a = 6.694 Å, b = 7.276 Å, c = 8.395 Å, α = 100.49 °, β = 113.20 °, γ = 93.22 °
Li ×2 at 0.9112 0.0813 0.7125; neighbours 4 N at 2.04–2.08 Å
Te ×2 at 0.5150 0.4492 0.1557; neighbours 1 Te at 2.78 Å
H ×2 at 0.0612 0.2791 0.0188; neighbours 1 N at 1.02 Å
H ×2 at 0.2031 0.7158 0.0551; neighbours 1 N at 1.02 Å
H ×2 at 0.5154 0.8638 0.5418; neighbours 1 N at 1.02 Å
H ×2 at 0.7001 0.7794 0.6884; neighbours 1 N at 1.02 Å
H ×2 at 0.7815 0.3973 0.6704; neighbours 1 N at 1.02 Å
H ×2 at 0.6794 0.7418 0.4851; neighbours 1 N at 1.02 Å
H ×2 at 0.7542 0.9726 0.3553; neighbours 1 N at 1.01 Å
H ×2 at 0.6732 0.8714 0.1468; neighbours 1 N at 1.02 Å
H ×2 at 0.8195 0.3456 0.4881; neighbours 1 N at 1.02 Å
H ×2 at 0.0984 0.8856 0.9630; neighbours 1 N at 1.01 Å
H ×2 at 0.7174 0.1016 0.2101; neighbours 1 N at 1.02 Å
H ×2 at 0.0297 0.3966 0.6795; neighbours 1 N at 1.02 Å
N ×2 at 0.0880 0.8040 0.0461; neighbours 3 H at 1.01 Å, 1 Li at 2.04 Å
N ×2 at 0.6753 0.8432 0.5849; neighbours 3 H at 1.02 Å, 1 Li at 2.08 Å
N ×2 at 0.8732 0.3258 0.6145; neighbours 3 H at 1.02 Å, 1 Li at 2.08 Å
N ×2 at 0.7764 0.9816 0.2440; neighbours 3 H at 1.01 Å, 1 Li at 2.07 Å
Volume 182.9 Å³ per formula unit, formation energy -7.30 eV per formula unit

### Li4ZnH12N6
Space group C222_1 (No. 20), 92 atoms in the conventional cell
Cell: a = 4.873 Å, b = 15.437 Å, c = 9.861 Å
Li ×4 at 0.5000 0.3411 0.2500; neighbours 4 N at 2.04–2.08 Å
Li ×4 at 0.5019 0.5000 0.0000; neighbours 4 N at 2.08–2.14 Å
Li ×4 at 0.5000 0.4973 0.2500; neighbours 4 N at 2.05–2.09 Å
Li ×4 at 0.0000 0.3425 0.2500; neighbours 4 N at 2.09 Å
Zn ×4 at 0.0000 0.1699 0.2500; neighbours 4 N at 2.04 Å
H ×8 at 0.4271 0.2190 0.1360; neighbours 1 N at 1.02 Å
H ×8 at 0.1792 0.2593 0.0508; neighbours 1 N at 1.02 Å
H ×8 at 0.2219 0.1180 0.4639; neighbours 1 N at 1.02 Å
H ×8 at 0.4047 0.0787 0.3456; neighbours 1 N at 1.02 Å
H ×8 at 0.2696 0.3798 0.4526; neighbours 1 N at 1.02 Å
H ×8 at 0.0860 0.4534 0.3851; neighbours 1 N at 1.02 Å
N ×8 at 0.2500 0.2533 0.1474; neighbours 2 H at 1.02 Å, 1 Zn at 2.04 Å, 2 Li at 2.08 Å
N ×8 at 0.2053 0.0863 0.3737; neighbours 2 H at 1.02 Å, 1 Zn at 2.04 Å, 2 Li at 2.08 Å
N ×8 at 0.2614 0.4188 0.3690; neighbours 2 H at 1.02 Å, 4 Li at 2.04–2.14 Å
Volume 185.4 Å³ per formula unit, formation energy -11.06 eV per formula unit

### LiNd2H6O6
Space group Pm (No. 6), 15 atoms in the conventional cell
Cell: a = 6.591 Å, b = 3.778 Å, c = 7.791 Å, β = 97.86 °
Li ×1 at 0.5573 0.5000 0.0559; neighbours 3 O at 1.84–2.10 Å
Nd ×1 at 0.7506 0.0000 0.4473; neighbours 7 O at 2.31–2.45 Å
Nd ×1 at 0.2702 0.5000 0.5977; neighbours 7 O at 2.22–2.48 Å
H ×1 at 0.0468 0.0000 0.7813; neighbours 1 O at 0.97 Å
H ×1 at 0.3061 0.0000 0.3061; neighbours 1 O at 0.97 Å
H ×1 at 0.7733 0.0000 0.0872; neighbours 1 O at 0.97 Å
H ×1 at 0.9808 0.5000 0.2577; neighbours 1 O at 0.97 Å
H ×1 at 0.7232 0.5000 0.7323; neighbours 1 O at 0.97 Å
H ×1 at 0.2173 0.5000 0.9472; neighbours 1 O at 0.97 Å
O ×1 at 0.0569 0.0000 0.6581; neighbours 1 H at 0.97 Å, 3 Nd at 2.42–2.44 Å
O ×1 at 0.3760 0.0000 0.4239; neighbours 1 H at 0.97 Å, 3 Nd at 2.45–2.48 Å
O ×1 at 0.6561 0.0000 0.1512; neighbours 1 H at 0.97 Å, 2 Li at 2.10 Å, 1 Nd at 2.31 Å
O ×1 at 0.9597 0.5000 0.3788; neighbours 1 H at 0.97 Å, 3 Nd at 2.44–2.48 Å
O ×1 at 0.6467 0.5000 0.6164; neighbours 1 H at 0.97 Å, 3 Nd at 2.45 Å
O ×1 at 0.3351 0.5000 0.8852; neighbours 1 H at 0.97 Å, 1 Li at 1.84 Å, 1 Nd at 2.22 Å
Volume 192.2 Å³ per formula unit, formation energy -28.86 eV per formula unit

### LiNd2H6O6
Space group P1 (No. 1), 15 atoms in the conventional cell
Cell: a = 3.689 Å, b = 6.340 Å, c = 6.678 Å, α = 62.74 °, β = 89.93 °, γ = 89.16 °
Li ×1 at 0.4389 0.1532 0.8262; neighbours 3 O at 1.87–2.05 Å
Nd ×1 at 0.2745 0.3524 0.3121; neighbours 9 O at 2.45–2.84 Å
Nd ×1 at 0.7643 0.6699 0.6704; neighbours 9 O at 2.44–2.64 Å
H ×1 at 0.2120 0.8422 0.8797; neighbours 1 O at 0.97 Å
H ×1 at 0.2600 0.8218 0.2897; neighbours 1 O at 0.97 Å
H ×1 at 0.0836 0.2487 0.9744; neighbours 1 O at 0.98 Å
H ×1 at 0.7572 0.0421 0.2141; neighbours 1 O at 0.98 Å
H ×1 at 0.8817 0.1546 0.6651; neighbours 1 O at 0.97 Å
H ×1 at 0.7522 0.7525 0.0882; neighbours 1 O at 0.98 Å
O ×1 at 0.2539 0.9191 0.7181; neighbours 1 H at 0.97 Å, 1 Li at 2.05 Å, 3 Nd at 2.53–2.84 Å
O ×1 at 0.2700 0.6721 0.4277; neighbours 1 H at 0.97 Å, 3 Nd at 2.44–2.48 Å
O ×1 at 0.2531 0.3813 0.9186; neighbours 1 H at 0.98 Å, 1 Li at 1.93 Å, 3 Nd at 2.55–2.64 Å
O ×1 at 0.7693 0.0772 0.3426; neighbours 1 H at 0.98 Å, 3 Nd at 2.45–2.52 Å
O ×1 at 0.7662 0.3110 0.5932; neighbours 1 H at 0.97 Å, 1 Li at 1.87 Å, 3 Nd at 2.53–2.58 Å
O ×1 at 0.7630 0.6022 0.0797; neighbours 1 H at 0.98 Å, 3 Nd at 2.45–2.57 Å
Volume 138.8 Å³ per formula unit, formation energy -28.99 eV per formula unit

### LiNd2HO3
Space group Immm (No. 71), 14 atoms in the conventional cell
Cell: a = 3.458 Å, b = 3.658 Å, c = 12.521 Å
Li ×2 at 0.0000 0.5000 0.5000; neighbours 2 H at 1.73 Å, 4 O at 1.83–2.22 Å
Nd ×4 at 0.0000 0.5000 0.8637; neighbours 7 O at 2.34–2.57 Å, 2 H at 2.50 Å
H ×2 at 0.0000 0.0000 0.0000; neighbours 2 Li at 1.73 Å, 4 Nd at 2.50 Å
O ×2 at 0.0000 0.0000 0.5000; neighbours 2 Li at 1.83 Å, 4 Nd at 2.43 Å
O ×4 at 0.5000 0.0000 0.8229; neighbours 1 Li at 2.22 Å, 5 Nd at 2.34–2.57 Å
Volume 79.2 Å³ per formula unit, formation energy -19.72 eV per formula unit

### LiNd2H6O6
Space group Pm (No. 6), 15 atoms in the conventional cell
Cell: a = 6.568 Å, b = 3.521 Å, c = 8.213 Å, β = 110.01 °
Li ×1 at 0.5676 0.0000 0.9835; neighbours 3 O at 1.85–2.16 Å
Nd ×1 at 0.2945 0.0000 0.5958; neighbours 8 O at 2.41–2.58 Å
Nd ×1 at 0.7084 0.5000 0.3991; neighbours 8 O at 2.44–2.48 Å
H ×1 at 0.7870 0.0000 0.7006; neighbours 1 O at 0.97 Å
H ×1 at 0.3678 0.0000 0.1631; neighbours 1 O at 0.97 Å
H ×1 at 0.9601 0.0000 0.2431; neighbours 1 O at 0.97 Å
H ×1 at 0.2197 0.5000 0.2973; neighbours 1 O at 0.97 Å
H ×1 at 0.6476 0.5000 0.8280; neighbours 1 O at 0.97 Å
H ×1 at 0.0579 0.5000 0.7606; neighbours 1 O at 0.97 Å
O ×1 at 0.6676 0.0000 0.5915; neighbours 1 H at 0.97 Å, 3 Nd at 2.44–2.46 Å
O ×1 at 0.5239 0.0000 0.1949; neighbours 1 H at 0.97 Å, 1 Li at 1.85 Å, 2 Nd at 2.45 Å
O ×1 at 0.9520 0.0000 0.3590; neighbours 1 H at 0.97 Å, 3 Nd at 2.42–2.48 Å
O ×1 at 0.3358 0.5000 0.4083; neighbours 1 H at 0.97 Å, 3 Nd at 2.41–2.47 Å
O ×1 at 0.4972 0.5000 0.8222; neighbours 1 H at 0.97 Å, 2 Li at 2.16 Å, 2 Nd at 2.58 Å
O ×1 at 0.0594 0.5000 0.6429; neighbours 1 H at 0.97 Å, 3 Nd at 2.46–2.48 Å
Volume 178.5 Å³ per formula unit, formation energy -29.35 eV per formula unit

* * *

### LiNiHPO5
Space group P-1 (No. 2), 18 atoms in the conventional cell
Cell: a = 5.040 Å, b = 5.303 Å, c = 6.904 Å, α = 106.61 °, β = 108.38 °, γ = 100.73 °
Li ×2; neighbours 5 O at 1.94–2.11 Å
Ni ×1; neighbours 6 O at 1.87–2.09 Å
Ni ×1; neighbours 6 O at 1.86–2.07 Å
P ×2; neighbours 4 O at 1.52–1.55 Å
H ×2; neighbours 1 O at 0.99 Å
O ×2; neighbours 1 H at 0.99 Å, 2 Ni at 1.89 Å, 1 Li at 1.99 Å
O ×2; neighbours 1 P at 1.52 Å, 1 Ni at 2.09 Å
O ×2; neighbours 1 P at 1.55 Å, 1 Ni at 1.87 Å, 1 Li at 2.03 Å
O ×2; neighbours 1 P at 1.55 Å, 1 Ni at 1.86 Å, 1 Li at 2.11 Å
O ×2; neighbours 1 P at 1.53 Å, 2 Li at 1.94–2.06 Å, 1 Ni at 2.07 Å
Volume 79.9 Å³ per formula unit, formation energy -17.15 eV per formula unit

### Li4Ni2H3P4O16
Space group P1 (No. 1), 29 atoms in the conventional cell
Cell: a = 4.853 Å, b = 7.352 Å, c = 7.957 Å, α = 90.91 °, β = 91.55 °, γ = 101.21 °
Li ×1; neighbours 4 O at 1.90–1.98 Å
Li ×1; neighbours 5 O at 1.90–2.44 Å
Li ×1; neighbours 5 O at 1.91–2.33 Å
Li ×1; neighbours 4 O at 1.91–2.03 Å
Ni ×1; neighbours 6 O at 1.87–2.10 Å
Ni ×1; neighbours 6 O at 2.06–2.09 Å
P ×1; neighbours 4 O at 1.50–1.61 Å
P ×1; neighbours 4 O at 1.52–1.58 Å
P ×1; neighbours 4 O at 1.51–1.57 Å
P ×1; neighbours 4 O at 1.50–1.61 Å
H ×1; neighbours 1 O at 0.97 Å
H ×1; neighbours 1 O at 0.97 Å
H ×1; neighbours 1 O at 1.02 Å
O ×1; neighbours 1 P at 1.50 Å, 1 Li at 1.90 Å, 1 Ni at 2.07 Å
O ×1; neighbours 1 P at 1.53 Å, 1 Ni at 1.91 Å, 1 Li at 2.01 Å
O ×1; neighbours 1 P at 1.58 Å, 1 Ni at 1.87 Å, 1 Li at 1.97 Å
O ×1; neighbours 1 H at 0.97 Å, 1 P at 1.61 Å, 1 Li at 1.98 Å
O ×1; neighbours 1 P at 1.51 Å, 1 Li at 1.93 Å, 1 Ni at 2.10 Å
O ×1; neighbours 1 P at 1.51 Å, 1 Li at 1.95 Å, 1 Ni at 2.09 Å
O ×1; neighbours 1 P at 1.52 Å, 2 Li at 1.90–2.33 Å
O ×1; neighbours 1 P at 1.51 Å, 1 Li at 1.91 Å, 1 Ni at 2.07 Å
O ×1; neighbours 1 P at 1.51 Å, 1 Li at 1.92 Å, 1 Ni at 2.07 Å
O ×1; neighbours 1 H at 1.02 Å, 1 P at 1.57 Å, 2 Li at 1.95–2.44 Å
O ×1; neighbours 1 P at 1.53 Å, 1 Li at 1.97 Å, 1 Ni at 2.07 Å
O ×1; neighbours 1 P at 1.52 Å, 1 Li at 1.93 Å, 1 Ni at 2.07 Å
O ×1; neighbours 1 H at 0.97 Å, 1 P at 1.61 Å, 1 Li at 2.03 Å
O ×1; neighbours 1 P at 1.55 Å, 1 Ni at 1.90 Å, 1 Li at 1.96 Å
O ×1; neighbours 1 P at 1.53 Å, 1 Ni at 1.92 Å, 1 Li at 1.98 Å
O ×1; neighbours 1 P at 1.50 Å, 1 Li at 1.91 Å, 1 Ni at 2.06 Å
Volume 278.3 Å³ per formula unit, formation energy -61.89 eV per formula unit